## Relaxed crystal structures (computed, ±0.03 eV/atom)

RuC4O4
Space group P2_1/c (No. 14), 108 atoms in the conventional cell
Cell: a = 7.940 Å, b = 14.596 Å, c = 15.062 Å, β = 110.84 °
Ru ×4 at 0.2200 0.5252 0.2789; neighbours 4 C at 1.92–1.95 Å, 2 Ru at 2.86 Å
Ru ×4 at 0.3577 0.0808 0.6605; neighbours 4 C at 1.92–1.95 Å, 2 Ru at 2.86 Å
Ru ×4 at 0.7654 0.8293 0.2055; neighbours 4 C at 1.91–1.95 Å, 2 Ru at 2.86 Å
C ×4 at 0.4791 0.1627 0.8878; neighbours 1 O at 1.14 Å, 1 Ru at 1.95 Å
C ×4 at 0.1385 0.1868 0.8947; neighbours 1 O at 1.14 Å, 1 Ru at 1.93 Å
C ×4 at 0.9822 0.5160 0.1819; neighbours 1 O at 1.14 Å, 1 Ru at 1.94 Å
C ×4 at 0.8870 0.0507 0.1264; neighbours 1 O at 1.14 Å, 1 Ru at 1.94 Å
C ×4 at 0.4063 0.9782 0.5923; neighbours 1 O at 1.14 Å, 1 Ru at 1.93 Å
C ×4 at 0.0077 0.8246 0.2991; neighbours 1 O at 1.14 Å, 1 Ru at 1.94 Å
C ×4 at 0.2813 0.2082 0.2605; neighbours 1 O at 1.14 Å, 1 Ru at 1.91 Å
C ×4 at 0.2541 0.8572 0.7314; neighbours 1 O at 1.14 Å, 1 Ru at 1.92 Å
C ×4 at 0.5392 0.4693 0.6246; neighbours 1 O at 1.14 Å, 1 Ru at 1.95 Å
C ×4 at 0.4011 0.9282 0.2437; neighbours 1 O at 1.14 Å, 1 Ru at 1.95 Å
C ×4 at 0.8833 0.5953 0.9326; neighbours 1 O at 1.14 Å, 1 Ru at 1.94 Å
C ×4 at 0.5692 0.6864 0.8923; neighbours 1 O at 1.14 Å, 1 Ru at 1.92 Å
O ×4 at 0.1519 0.8141 0.3505; neighbours 1 C at 1.14 Å
O ×4 at 0.8388 0.9811 0.6275; neighbours 1 C at 1.14 Å
O ×4 at 0.2539 0.5683 0.6947; neighbours 1 C at 1.14 Å
O ×4 at 0.9529 0.4339 0.5722; neighbours 1 C at 1.14 Å
O ×4 at 0.5291 0.7495 0.4233; neighbours 1 C at 1.14 Å
O ×4 at 0.0171 0.8939 0.4937; neighbours 1 C at 1.14 Å
O ×4 at 0.5652 0.4169 0.9470; neighbours 1 C at 1.14 Å
O ×4 at 0.3084 0.3635 0.7380; neighbours 1 C at 1.14 Å
O ×4 at 0.6190 0.1652 0.9449; neighbours 1 C at 1.14 Å
O ×4 at 0.2753 0.7876 0.7021; neighbours 1 C at 1.14 Å
O ×4 at 0.0811 0.1983 0.9532; neighbours 1 C at 1.14 Å
O ×4 at 0.4025 0.4585 0.5659; neighbours 1 C at 1.14 Å
Volume 135.9 Å³ per formula unit, formation energy -0.733 eV/atom

Ru4C14O13
Space group P-1 (No. 2), 62 atoms in the conventional cell
Cell: a = 9.127 Å, b = 9.218 Å, c = 13.636 Å, α = 77.66 °, β = 74.79 °, γ = 64.06 °
Ru ×2 at 0.7367 0.8957 0.7848; neighbours 4 C at 1.89–1.98 Å, 2 Ru at 2.81 Å
Ru ×2 at 0.9916 0.5921 0.7398; neighbours 5 C at 1.92–2.18 Å, 3 Ru at 2.78–2.82 Å
Ru ×2 at 0.0572 0.8042 0.8214; neighbours 5 C at 1.91–2.17 Å, 3 Ru at 2.78–2.82 Å
Ru ×2 at 0.1700 0.7681 0.6121; neighbours 4 C at 1.90–1.98 Å, 2 Ru at 2.81 Å
C ×2 at 0.1506 0.5036 0.1638; neighbours 1 O at 1.14 Å, 1 Ru at 1.95 Å
C ×2 at 0.1054 0.3995 0.3717; neighbours 1 O at 1.14 Å, 1 Ru at 1.92 Å
C ×2 at 0.4064 0.6184 0.6046; neighbours 1 O at 1.14 Å, 1 Ru at 1.98 Å
C ×2 at 0.8514 0.2517 0.5187; neighbours 1 O at 1.14 Å, 1 Ru at 1.90 Å
C ×2 at 0.7120 0.2787 0.1658; neighbours 1 O at 1.14 Å, 1 Ru at 1.94 Å
C ×2 at 0.0479 0.0202 0.7858; neighbours 1 O at 1.14 Å, 1 Ru at 1.91 Å
C ×2 at 0.0766 0.1479 0.0440; neighbours 1 O at 1.14 Å, 1 Ru at 1.94 Å
C ×2 at 0.8987 0.4466 0.1324; neighbours 1 O at 1.16 Å, 2 Ru at 2.12–2.15 Å
C ×2 at 0.0543 0.1535 0.3103; neighbours 4 Ru at 1.93–2.18 Å
C ×2 at 0.1935 0.4103 0.6914; neighbours 1 O at 1.14 Å, 1 Ru at 1.94 Å
C ×2 at 0.2171 0.9544 0.5595; neighbours 1 O at 1.14 Å, 1 Ru at 1.90 Å
C ×2 at 0.6449 0.1255 0.7864; neighbours 1 O at 1.14 Å, 1 Ru at 1.91 Å
C ×2 at 0.6030 0.8458 0.9171; neighbours 1 O at 1.14 Å, 1 Ru at 1.98 Å
C ×2 at 0.5848 0.9100 0.7078; neighbours 1 O at 1.14 Å, 1 Ru at 1.89 Å
O ×2 at 0.5275 0.8129 0.9923; neighbours 1 C at 1.14 Å
O ×2 at 0.3093 0.3006 0.6636; neighbours 1 C at 1.14 Å
O ×2 at 0.5417 0.5319 0.6042; neighbours 1 C at 1.14 Å
O ×2 at 0.7707 0.4349 0.8917; neighbours 1 C at 1.14 Å
O ×2 at 0.5053 0.0831 0.3393; neighbours 1 C at 1.14 Å
O ×2 at 0.2424 0.0680 0.5276; neighbours 1 C at 1.14 Å
O ×2 at 0.4075 0.7367 0.2161; neighbours 1 C at 1.14 Å
O ×2 at 0.5775 0.3286 0.1563; neighbours 1 C at 1.14 Å
O ×2 at 0.8710 0.2584 0.5967; neighbours 1 C at 1.14 Å
O ×2 at 0.8386 0.6025 0.5626; neighbours 1 C at 1.14 Å
O ×2 at 0.8392 0.5497 0.0715; neighbours 1 C at 1.16 Å
O ×2 at 0.9546 0.8527 0.2339; neighbours 1 C at 1.14 Å
O ×2 at 0.1497 0.1113 0.9647; neighbours 1 C at 1.14 Å
Volume 494.5 Å³ per formula unit, formation energy -0.631 eV/atom

RuC4O4
Space group Ibam (No. 72), 36 atoms in the conventional cell
Cell: a = 6.803 Å, b = 13.977 Å, c = 5.733 Å
Ru ×4 at 0.0000 0.5000 0.0000; neighbours 4 C at 1.94 Å, 2 Ru at 2.87 Å
C ×8 at 0.1226 0.6257 0.5000; neighbours 1 O at 1.14 Å, 1 Ru at 1.94 Å
C ×8 at 0.7432 0.5603 0.5000; neighbours 1 O at 1.14 Å, 1 Ru at 1.94 Å
O ×8 at 0.3054 0.8006 0.0000; neighbours 1 C at 1.14 Å
O ×8 at 0.9076 0.9038 0.0000; neighbours 1 C at 1.14 Å
Volume 136.3 Å³ per formula unit, formation energy -0.739 eV/atom

Ru5C14S2O14
Space group P2_1/c (No. 14), 140 atoms in the conventional cell
Cell: a = 8.850 Å, b = 13.198 Å, c = 20.799 Å, β = 107.95 °
Ru ×4 at 0.8710 0.1465 0.3104; neighbours 3 C at 1.87–2.20 Å, 2 S at 2.51 Å, 1 Ru at 2.71 Å
Ru ×4 at 0.6836 0.3928 0.8962; neighbours 2 C at 1.86 Å, 2 S at 2.47 Å, 1 Ru at 2.72 Å
Ru ×4 at 0.9803 0.7950 0.1031; neighbours 3 C at 1.88–1.99 Å, 2 S at 2.46 Å, 2 Ru at 2.71 Å
Ru ×4 at 0.6234 0.0093 0.2757; neighbours 4 C at 1.91–1.97 Å, 1 Ru at 2.72 Å
Ru ×4 at 0.1583 0.7404 0.5197; neighbours 3 C at 1.90–1.92 Å, 2 S at 2.46–2.48 Å, 1 Ru at 2.72 Å
C ×4 at 0.4670 0.1217 0.3824; neighbours 1 O at 1.15 Å, 1 Ru at 1.86 Å
C ×4 at 0.7670 0.3278 0.0378; neighbours 1 O at 1.14 Å, 1 Ru at 1.92 Å
C ×4 at 0.4597 0.9235 0.2869; neighbours 1 O at 1.14 Å, 1 Ru at 1.91 Å
C ×4 at 0.6676 0.5142 0.9397; neighbours 1 O at 1.15 Å, 1 Ru at 1.87 Å
C ×4 at 0.9967 0.9522 0.7087; neighbours 1 O at 1.14 Å, 1 Ru at 1.87 Å
C ×4 at 0.0343 0.3070 0.5430; neighbours 1 O at 1.14 Å, 1 Ru at 1.90 Å
C ×4 at 0.3845 0.0442 0.8118; neighbours 1 O at 1.14 Å, 1 Ru at 1.93 Å
C ×4 at 0.9462 0.7591 0.1904; neighbours 1 O at 1.16 Å, 2 Ru at 1.99–2.20 Å
C ×4 at 0.7617 0.7985 0.0524; neighbours 1 O at 1.14 Å, 1 Ru at 1.90 Å
C ×4 at 0.2111 0.6704 0.2831; neighbours 1 O at 1.14 Å, 1 Ru at 1.88 Å
C ×4 at 0.9721 0.9346 0.1192; neighbours 1 O at 1.15 Å, 1 Ru at 1.88 Å
C ×4 at 0.4808 0.1249 0.2403; neighbours 1 O at 1.14 Å, 1 Ru at 1.97 Å
C ×4 at 0.7895 0.5808 0.8299; neighbours 1 O at 1.13 Å, 1 Ru at 1.96 Å
C ×4 at 0.2719 0.8735 0.0026; neighbours 1 O at 1.14 Å, 1 Ru at 1.90 Å
S ×4 at 0.9753 0.1235 0.4360; neighbours 4 Ru at 2.47–2.51 Å
S ×4 at 0.2715 0.7783 0.1428; neighbours 4 Ru at 2.46–2.51 Å
O ×4 at 0.6115 0.9266 0.1363; neighbours 1 C at 1.14 Å
O ×4 at 0.6619 0.4434 0.5066; neighbours 1 C at 1.14 Å
O ×4 at 0.3974 0.3093 0.7196; neighbours 1 C at 1.14 Å
O ×4 at 0.6319 0.1279 0.7017; neighbours 1 C at 1.14 Å
O ×4 at 0.8509 0.6668 0.4178; neighbours 1 C at 1.14 Å
O ×4 at 0.9643 0.4809 0.6303; neighbours 1 C at 1.15 Å
O ×4 at 0.1151 0.3664 0.1385; neighbours 1 C at 1.13 Å
O ×4 at 0.2539 0.8165 0.8403; neighbours 1 C at 1.14 Å
O ×4 at 0.3481 0.4120 0.0338; neighbours 1 C at 1.15 Å
O ×4 at 0.6314 0.6996 0.5202; neighbours 1 C at 1.14 Å
O ×4 at 0.9140 0.4885 0.2199; neighbours 1 C at 1.14 Å
O ×4 at 0.8800 0.7779 0.2293; neighbours 1 C at 1.16 Å
O ×4 at 0.2666 0.6225 0.9238; neighbours 1 C at 1.14 Å
O ×4 at 0.3329 0.3715 0.8743; neighbours 1 C at 1.15 Å
Volume 577.8 Å³ per formula unit, formation energy -0.705 eV/atom

Ru7C20S2O20
Space group P2_12_12_1 (No. 19), 196 atoms in the conventional cell
Cell: a = 10.960 Å, b = 14.326 Å, c = 20.946 Å
Ru ×4 at 0.9728 0.6461 0.7967; neighbours 3 C at 1.89–1.93 Å, 1 S at 2.40 Å
Ru ×4 at 0.7828 0.3937 0.3117; neighbours 2 C at 1.87 Å, 2 S at 2.46 Å
Ru ×4 at 0.4626 0.9705 0.6919; neighbours 4 C at 1.90–1.97 Å
Ru ×4 at 0.1058 0.8813 0.5158; neighbours 4 C at 1.90–1.97 Å
Ru ×4 at 0.3520 0.7711 0.1009; neighbours 3 C at 1.88–1.93 Å, 1 S at 2.41 Å
Ru ×4 at 0.7399 0.4371 0.8853; neighbours 2 C at 1.88 Å, 2 S at 2.38 Å
Ru ×4 at 0.0481 0.0438 0.5820; neighbours 2 C at 1.87 Å, 2 S at 2.46 Å
C ×4 at 0.4830 0.1864 0.0822; neighbours 1 O at 1.14 Å, 1 Ru at 1.96 Å
C ×4 at 0.7308 0.1694 0.3620; neighbours 1 O at 1.14 Å, 1 Ru at 1.88 Å
C ×4 at 0.9955 0.1009 0.5065; neighbours 1 O at 1.15 Å, 1 Ru at 1.87 Å
C ×4 at 0.5914 0.6949 0.8137; neighbours 1 O at 1.15 Å, 1 Ru at 1.87 Å
C ×4 at 0.2784 0.1160 0.7771; neighbours 1 O at 1.15 Å, 1 Ru at 1.87 Å
C ×4 at 0.3905 0.5014 0.4025; neighbours 1 O at 1.15 Å, 1 Ru at 1.87 Å
C ×4 at 0.8611 0.5828 0.2398; neighbours 1 O at 1.13 Å, 1 Ru at 1.97 Å
C ×4 at 0.4978 0.2063 0.4029; neighbours 1 O at 1.14 Å, 1 Ru at 1.89 Å
C ×4 at 0.7467 0.6814 0.3470; neighbours 1 O at 1.15 Å, 1 Ru at 1.88 Å
C ×4 at 0.5646 0.0354 0.7505; neighbours 1 O at 1.14 Å, 1 Ru at 1.90 Å
C ×4 at 0.7016 0.2316 0.4825; neighbours 1 O at 1.14 Å, 1 Ru at 1.93 Å
C ×4 at 0.9264 0.1331 0.1838; neighbours 1 O at 1.14 Å, 1 Ru at 1.93 Å
C ×4 at 0.1232 0.1082 0.0565; neighbours 1 O at 1.15 Å, 1 Ru at 1.88 Å
C ×4 at 0.1386 0.6672 0.8169; neighbours 1 O at 1.14 Å, 1 Ru at 1.89 Å
C ×4 at 0.8176 0.2708 0.0190; neighbours 1 O at 1.14 Å, 1 Ru at 1.93 Å
C ×4 at 0.5605 0.2324 0.2660; neighbours 1 O at 1.15 Å, 1 Ru at 1.89 Å
C ×4 at 0.9730 0.9627 0.1173; neighbours 1 O at 1.13 Å, 1 Ru at 1.96 Å
C ×4 at 0.9793 0.0960 0.7852; neighbours 1 O at 1.14 Å, 1 Ru at 1.93 Å
C ×4 at 0.1905 0.9709 0.4598; neighbours 1 O at 1.13 Å, 1 Ru at 1.97 Å
C ×4 at 0.4694 0.6235 0.5402; neighbours 1 O at 1.14 Å, 1 Ru at 1.90 Å
S ×4 at 0.3862 0.0064 0.1893; neighbours 4 Ru at 2.38–2.47 Å
S ×4 at 0.7626 0.4084 0.4281; neighbours 4 Ru at 2.39–2.46 Å
O ×4 at 0.2356 0.7472 0.6772; neighbours 1 C at 1.15 Å
O ×4 at 0.7346 0.2090 0.5317; neighbours 1 C at 1.14 Å
O ×4 at 0.7351 0.4787 0.5747; neighbours 1 C at 1.13 Å
O ×4 at 0.2399 0.6789 0.8271; neighbours 1 C at 1.14 Å
O ×4 at 0.4639 0.7294 0.3817; neighbours 1 C at 1.14 Å
O ×4 at 0.4217 0.6601 0.2554; neighbours 1 C at 1.15 Å
O ×4 at 0.0479 0.5663 0.6664; neighbours 1 C at 1.14 Å
O ×4 at 0.2939 0.5286 0.3919; neighbours 1 C at 1.15 Å
O ×4 at 0.7760 0.3787 0.1681; neighbours 1 C at 1.15 Å
O ×4 at 0.4357 0.5741 0.9265; neighbours 1 C at 1.13 Å
O ×4 at 0.5892 0.6628 0.0929; neighbours 1 C at 1.14 Å
O ×4 at 0.3865 0.6260 0.5730; neighbours 1 C at 1.14 Å
O ×4 at 0.8034 0.6136 0.2001; neighbours 1 C at 1.13 Å
O ×4 at 0.2206 0.6063 0.1597; neighbours 1 C at 1.14 Å
O ×4 at 0.7298 0.7938 0.5384; neighbours 1 C at 1.14 Å
O ×4 at 0.0518 0.1382 0.0219; neighbours 1 C at 1.15 Å
O ×4 at 0.4624 0.3659 0.5405; neighbours 1 C at 1.15 Å
O ×4 at 0.3589 0.3070 0.8213; neighbours 1 C at 1.14 Å
O ×4 at 0.6221 0.0770 0.7857; neighbours 1 C at 1.14 Å
O ×4 at 0.0141 0.7509 0.1875; neighbours 1 C at 1.15 Å
Volume 822.2 Å³ per formula unit, formation energy -0.696 eV/atom

RuC3SeO3
Space group I-43m (No. 217), 64 atoms in the conventional cell
Cell: a = 10.157 Å
Ru ×8 at 0.3683 0.6317 0.3683; neighbours 3 C at 1.92 Å, 3 Se at 2.56 Å
C ×24 at 0.3720 0.3720 0.8210; neighbours 1 O at 1.14 Å, 1 Ru at 1.92 Å
Se ×8 at 0.8803 0.1197 0.1197; neighbours 3 Ru at 2.56 Å
O ×24 at 0.1274 0.1274 0.4331; neighbours 1 C at 1.14 Å
Volume 131.0 Å³ per formula unit, formation energy -0.763 eV/atom